Mixtures of solids and their lowest-energy products at 0 K (computed, from a machine-learned potential)

3 MoO2 + 2 NiO ⟶ Ni2Mo3O8   −4 ± 5 kcal/mol
HgF2 + IrF3: no products of lower energy found
KCl + AgCl: no products of lower energy found
PdTe2 + PbTe: no products of lower energy found
AlBr3 + PaBr5: no products of lower energy found
PbS2 + 2 Zn ⟶ Pb + 2 ZnS   −75 ± 4 kcal/mol
LiCl + ScCl3: no products of lower energy found
BeI2 + CoI2: no products of lower energy found